## Crystal structure (calculated, ±0.03 eV/atom)

### Na2SeO2
Space group Fddd (No. 70), 80 atoms in the conventional cell, origin choice 2
Cell: a = 11.479 Å, b = 11.718 Å, c = 13.317 Å
Na ×32 at 0.7529 0.4912 0.9678; neighbours 2 O at 2.30–2.37 Å
Se ×16 at 0.7500 0.2500 0.0000; neighbours 2 O at 2.14 Å
O ×32 at 0.1896 0.6249 0.8955; neighbours 1 O at 1.48 Å, 1 Se at 2.14 Å, 2 Na at 2.30–2.37 Å
Volume 112.0 Å³ per formula unit, formation energy -0.823 eV/atom